# Ternary sulfides from Nd2S3 and sulfides of the lanthanides (computed, from a machine-learned potential, ±5 kcal/mol)

element: Ho, Er, Tm, Lu
reaction: 3 Ho2S3 + Nd2S3 ⟶ 2 NdHo3S6, 3 Er2S3 + Nd2S3 ⟶ 2 NdEr3S6, 3 Tm2S3 + Nd2S3 ⟶ 2 NdTm3S6, 3 Lu2S3 + Nd2S3 ⟶ 2 NdLu3S6
energy per formula unit of product (kcal/mol): -3, -5, -5, -7
change in volume (%): 7.6, 7.5, -6.0, -6.5

* * *

# Ternary selenides from Lu2Se3 and selenides of the lanthanides (±0.15 eV)

| element | reaction | reaction energy per formula unit formed (eV) |
| --- | --- | --- |
| Pr | Pr2Se3 + Lu2Se3 = 2 PrLuSe3 | -0.07 |
| Nd | Nd2Se3 + Lu2Se3 = 2 NdLuSe3 | -0.05 |
| Sm | Sm2Se3 + Lu2Se3 = 2 SmLuSe3 | -0.01 |